Mg24E5 in I-43m (No. 217): E = Tb, Dy, Ho, Er, Tm and Lu (computed, from a machine-learned potential, ±5 kJ/mol per atom)

| compound | a (Å) | volume per formula unit (Å³) | E–Mg distance (Å) | formation energy (kJ/mol) |
| --- | --- | --- | --- | --- |
| Mg24Tb5 | 11.233 | 708.6 | 3.23 | -159 |
| Mg24Dy5 | 11.214 | 705.1 | 3.22 | -162 |
| Mg24Ho5 | 11.193 | 701.2 | 3.21 | -162 |
| Mg24Er5 | 11.179 | 698.5 | 3.21 | -147 |
| Mg24Tm5 | 11.173 | 697.5 | 3.21 | -137 |
| Mg24Lu5 | 11.124 | 688.3 | 3.19 | -99 |